Relaxed crystal structures (calculated, machine-learned potential, ±1.2 kcal/mol per atom)

YNiSi2
Space group Cmcm (No. 63), 16 atoms in the conventional cell
Cell: a = 3.971 Å, b = 16.397 Å, c = 3.942 Å
Y ×4 at 0.0000 0.3941 0.2500; neighbours 10 Si at 3.00–3.11 Å, 5 Ni at 3.03–3.55 Å, 6 Y at 3.94–3.99 Å
Si ×4 at 0.0000 0.0403 0.2500; neighbours 1 Ni at 2.25 Å, 2 Si at 2.37 Å, 6 Y at 3.00–3.11 Å
Si ×4 at 0.5000 0.2501 0.2500; neighbours 4 Ni at 2.30 Å, 4 Y at 3.08 Å
Ni ×4 at 0.0000 0.1775 0.2500; neighbours 5 Si at 2.25–2.32 Å, 5 Y at 3.03–3.55 Å
Volume 64.2 Å³ per formula unit, formation energy -79 kcal/mol

---

Y6Ni16Si7
Space group Fm-3m (No. 225), 116 atoms in the conventional cell
Cell: a = 11.732 Å
Y ×24 at 0.7882 0.0000 0.0000; neighbours 8 Ni at 2.81–2.89 Å, 5 Si at 2.97–3.38 Å, 4 Y at 3.51 Å
Si ×24 at 0.5000 0.2500 0.2500; neighbours 8 Ni at 2.40–2.57 Å, 4 Y at 2.97 Å
Si ×4 at 0.0000 0.5000 0.0000; neighbours 8 Ni at 2.46 Å, 6 Y at 3.38 Å
Ni ×32 at 0.8278 0.3278 0.3278; neighbours 3 Si at 2.40 Å, 6 Ni at 2.57 Å, 3 Y at 2.89 Å
Ni ×32 at 0.6209 0.1209 0.1209; neighbours 4 Si at 2.46–2.57 Å, 6 Ni at 2.57–2.84 Å, 3 Y at 2.81 Å
Volume 403.7 Å³ per formula unit, formation energy -460 kcal/mol
Same arrangement of atoms: Zr6Ni16Si7, Zr6Ru7Al16, Sc6Ni16Ge7, Zr6Ni16Ge7

---

YNi5Si3
Space group Pnma (No. 62), 36 atoms in the conventional cell
Cell: a = 18.619 Å, b = 3.782 Å, c = 6.603 Å
Y ×4 at 0.1435 0.2500 0.1232; neighbours 8 Si at 2.91–3.74 Å, 12 Ni at 2.96–3.46 Å, 2 Y at 3.78 Å
Si ×4 at 0.4252 0.2500 0.3450; neighbours 7 Ni at 2.25–2.44 Å, 2 Y at 2.93 Å
Si ×4 at 0.2621 0.7500 0.1225; neighbours 7 Ni at 2.29–2.39 Å, 4 Y at 2.91–3.74 Å
Si ×4 at 0.4143 0.2500 0.9170; neighbours 7 Ni at 2.25–2.46 Å, 2 Y at 2.91 Å
Ni ×4 at 0.4954 0.2500 0.6341; neighbours 4 Si at 2.31–2.40 Å, 5 Ni at 2.52–2.68 Å, 3 Y at 3.21–3.24 Å
Ni ×4 at 0.4853 0.7500 0.8846; neighbours 4 Si at 2.25–2.32 Å, 7 Ni at 2.49–3.07 Å, 1 Y at 2.96 Å
Ni ×4 at 0.6151 0.2500 0.8587; neighbours 5 Si at 2.29–2.46 Å, 8 Ni at 2.52–3.07 Å, 2 Y at 3.23–3.46 Å
Ni ×4 at 0.7937 0.2500 0.5678; neighbours 4 Si at 2.25–2.35 Å, 5 Ni at 2.53–2.89 Å, 3 Y at 3.02–3.07 Å
Ni ×4 at 0.3004 0.2500 0.3147; neighbours 4 Si at 2.33–2.39 Å, 5 Ni at 2.53–2.71 Å, 3 Y at 2.97–3.18 Å
Volume 116.2 Å³ per formula unit, formation energy -149 kcal/mol

---

YbNi2Si2
Space group I4/mmm (No. 139), 10 atoms in the conventional cell
Cell: a = 3.909 Å, c = 9.548 Å
Yb ×2 at 0.5000 0.5000 0.5000; neighbours 10 Si at 3.01–3.58 Å, 8 Ni at 3.09 Å, 4 Yb at 3.91 Å
Si ×4 at 0.0000 0.0000 0.6249; neighbours 4 Ni at 2.29 Å, 1 Si at 2.39 Å, 5 Yb at 3.01–3.58 Å
Ni ×4 at 0.0000 0.5000 0.7500; neighbours 4 Si at 2.29 Å, 4 Ni at 2.76 Å, 4 Yb at 3.09 Å
Volume 72.9 Å³ per formula unit, formation energy -82 kcal/mol
Same arrangement of atoms: EuCu2Ge2, ThPd2Ge2, GdNi2As2, LaRh2Si2

---

YbNi5Si3
Space group Pnma (No. 62), 36 atoms in the conventional cell
Cell: a = 18.537 Å, b = 3.743 Å, c = 6.618 Å
Yb ×4 at 0.1435 0.7500 0.1234; neighbours 6 Si at 2.88–2.90 Å, 12 Ni at 2.95–3.46 Å, 2 Yb at 3.74 Å
Si ×4 at 0.4144 0.7500 0.9133; neighbours 7 Ni at 2.24–2.46 Å, 2 Yb at 2.89 Å
Si ×4 at 0.2387 0.7500 0.6240; neighbours 7 Ni at 2.29–2.37 Å, 2 Yb at 2.88 Å
Si ×4 at 0.4243 0.7500 0.3478; neighbours 7 Ni at 2.25–2.43 Å, 2 Yb at 2.90 Å
Ni ×4 at 0.3000 0.7500 0.3165; neighbours 4 Si at 2.31–2.37 Å, 5 Ni at 2.54–2.71 Å, 3 Yb at 2.95–3.17 Å
Ni ×4 at 0.4958 0.7500 0.6325; neighbours 4 Si at 2.30–2.39 Å, 5 Ni at 2.50–2.67 Å, 3 Yb at 3.19–3.22 Å
Ni ×4 at 0.0138 0.7500 0.3825; neighbours 4 Si at 2.25–2.31 Å, 7 Ni at 2.49–3.04 Å, 1 Yb at 2.95 Å
Ni ×4 at 0.1151 0.7500 0.6403; neighbours 5 Si at 2.29–2.46 Å, 8 Ni at 2.54–3.04 Å, 2 Yb at 3.24–3.46 Å
Ni ×4 at 0.2938 0.7500 0.9331; neighbours 4 Si at 2.24–2.34 Å, 5 Ni at 2.54–2.87 Å, 3 Yb at 3.01–3.06 Å
Volume 114.8 Å³ per formula unit, formation energy -132 kcal/mol

---

Ni2ZnSi
Space group P4/mmm (No. 123), 4 atoms in the conventional cell
Cell: a = 2.754 Å, c = 6.040 Å
Zn ×1 at 0.0000 0.0000 0.5000; neighbours 8 Ni at 2.59 Å, 4 Zn at 2.75 Å
Si ×1 at 0.0000 0.0000 0.0000; neighbours 8 Ni at 2.35 Å
Ni ×2 at 0.5000 0.5000 0.7823; neighbours 4 Si at 2.35 Å, 4 Zn at 2.59 Å, 5 Ni at 2.63–2.75 Å
Volume 45.8 Å³ per formula unit, formation energy -37 kcal/mol
Same arrangement of atoms: Ag2ZnCd

---

Relaxed crystal structures (±0.05 eV per atom)

Ni4Zn12Si
Space group P1 (No. 1), 34 atoms in the conventional cell
Cell: a = 7.336 Å, b = 8.657 Å, c = 8.846 Å, α = 70.95 °, β = 67.08 °, γ = 65.49 °
Zn ×1 at 0.8777 0.2009 0.5939; neighbours 3 Ni at 2.48–2.52 Å, 6 Zn at 2.70–2.94 Å
Zn ×1 at 0.4993 0.4881 0.9115; neighbours 7 Zn at 2.55–3.01 Å, 3 Ni at 2.58–2.71 Å, 1 Si at 2.88 Å
Zn ×1 at 0.5180 0.3864 0.2721; neighbours 6 Zn at 2.53–2.91 Å, 4 Ni at 2.56–2.96 Å, 1 Si at 2.58 Å
Zn ×1 at 0.5114 0.2203 0.8392; neighbours 2 Ni at 2.44–2.56 Å, 8 Zn at 2.49–2.78 Å
Zn ×1 at 0.1626 0.7869 0.6379; neighbours 3 Ni at 2.45–2.67 Å, 8 Zn at 2.54–2.93 Å
Zn ×1 at 0.4354 0.9541 0.8497; neighbours 3 Ni at 2.52–2.69 Å, 7 Zn at 2.54–2.95 Å, 1 Si at 2.62 Å
Zn ×1 at 0.4941 0.7343 0.3681; neighbours 9 Zn at 2.45–2.94 Å, 2 Ni at 2.60–2.77 Å
Zn ×1 at 0.2053 0.5818 0.4625; neighbours 2 Ni at 2.49–2.55 Å, 9 Zn at 2.56–2.92 Å
Zn ×1 at 0.8465 0.1251 0.2660; neighbours 7 Zn at 2.43–3.01 Å, 4 Ni at 2.51–2.57 Å
Zn ×1 at 0.8522 0.8145 0.1797; neighbours 4 Ni at 2.51–2.74 Å, 6 Zn at 2.60–3.01 Å
Zn ×1 at 0.8576 0.5656 0.4789; neighbours 2 Ni at 2.50–2.70 Å, 9 Zn at 2.53–2.94 Å
Zn ×1 at 0.8325 0.3839 0.9999; neighbours 2 Ni at 2.44–2.47 Å, 8 Zn at 2.54–2.71 Å, 1 Si at 2.67 Å
Zn ×1 at 0.5484 0.6681 0.0618; neighbours 8 Zn at 2.54–2.79 Å, 2 Ni at 2.94–2.96 Å
Zn ×1 at 0.4913 0.9605 0.1147; neighbours 4 Ni at 2.44–2.61 Å, 7 Zn at 2.45–2.73 Å, 1 Si at 2.51 Å
Zn ×1 at 0.8461 0.6428 0.7605; neighbours 11 Zn at 2.53–3.01 Å
Zn ×1 at 0.1579 0.3285 0.7354; neighbours 3 Ni at 2.51–2.65 Å, 7 Zn at 2.58–3.00 Å, 1 Si at 2.60 Å
Zn ×1 at 0.5234 0.1669 0.5574; neighbours 3 Ni at 2.42–2.67 Å, 8 Zn at 2.58–2.88 Å
Zn ×1 at 0.1134 0.5243 0.9454; neighbours 3 Ni at 2.47–2.69 Å, 6 Zn at 2.62–2.93 Å
Zn ×1 at 0.5238 0.7742 0.6389; neighbours 3 Ni at 2.45–2.68 Å, 8 Zn at 2.54–2.85 Å
Zn ×1 at 0.9104 0.3987 0.2690; neighbours 6 Zn at 2.53–2.91 Å, 4 Ni at 2.61–2.91 Å, 1 Si at 2.63 Å
Zn ×1 at 0.8602 0.8811 0.5016; neighbours 8 Zn at 2.43–2.82 Å, 2 Ni at 2.76–2.79 Å
Zn ×1 at 0.8306 0.9173 0.8571; neighbours 7 Zn at 2.54–2.81 Å, 1 Si at 2.61 Å, 2 Ni at 2.66–2.73 Å
Zn ×1 at 0.1773 0.8546 0.1928; neighbours 4 Ni at 2.54–2.70 Å, 8 Zn at 2.55–2.95 Å, 1 Si at 2.83 Å
Zn ×1 at 0.5120 0.4719 0.6006; neighbours 10 Zn at 2.49–3.00 Å
Si ×1 at 0.0253 0.0713 0.9199; neighbours 4 Ni at 2.23–2.40 Å, 5 Zn at 2.60–2.83 Å
Si ×1 at 0.3206 0.2543 0.1900; neighbours 6 Ni at 2.25–2.44 Å, 4 Zn at 2.51–2.88 Å
Ni ×1 at 0.1779 0.5576 0.1928; neighbours 1 Si at 2.39 Å, 9 Zn at 2.51–2.94 Å, 2 Ni at 2.56–2.58 Å
Ni ×1 at 0.1600 0.0425 0.3692; neighbours 1 Si at 2.39 Å, 8 Zn at 2.52–2.91 Å, 4 Ni at 2.62–2.71 Å
Ni ×1 at 0.1837 0.3072 0.4508; neighbours 1 Si at 2.25 Å, 4 Ni at 2.41–2.76 Å, 7 Zn at 2.49–2.76 Å
Ni ×1 at 0.1657 0.1839 0.0476; neighbours 2 Si at 2.33–2.40 Å, 9 Zn at 2.44–2.73 Å, 1 Ni at 2.70 Å
Ni ×1 at 0.1999 0.7812 0.9178; neighbours 1 Si at 2.30 Å, 9 Zn at 2.47–2.96 Å, 2 Ni at 2.56–2.66 Å
Ni ×1 at 0.5292 0.0229 0.3621; neighbours 8 Zn at 2.42–2.96 Å, 1 Si at 2.44 Å, 4 Ni at 2.60–2.76 Å
Ni ×1 at 0.2191 0.0401 0.6543; neighbours 1 Si at 2.26 Å, 4 Ni at 2.41–2.71 Å, 6 Zn at 2.45–2.63 Å
Ni ×1 at 0.6813 0.1583 0.0510; neighbours 2 Si at 2.23–2.35 Å, 8 Zn at 2.44–2.81 Å, 1 Ni at 2.60 Å
Volume 230.8 Å³ per formula unit, formation energy −2.26 eV per formula unit

Ni2Zn3Si
Space group Fd-3m (No. 227), 96 atoms in the conventional cell, origin choice 2
Cell: a = 10.663 Å
Zn ×48 at 0.3750 0.8750 0.1875; neighbours 4 Ni at 2.48–2.74 Å, 2 Si at 2.75 Å, 8 Zn at 2.83 Å
Si ×16 at 0.0000 0.7500 0.2500; neighbours 6 Ni at 2.33 Å, 6 Zn at 2.75 Å
Ni ×32 at 0.2889 0.9611 0.9611; neighbours 3 Si at 2.33 Å, 6 Zn at 2.48–2.74 Å, 3 Ni at 2.60 Å
Volume 75.8 Å³ per formula unit, formation energy −2.02 eV per formula unit

Ni2ZnSi
Space group Fm-3m (No. 225), 16 atoms in the conventional cell
Cell: a = 5.660 Å
Zn ×4 at 0.0000 0.0000 0.0000; neighbours 8 Ni at 2.45 Å, 6 Si at 2.83 Å
Si ×4 at 0.0000 0.5000 0.0000; neighbours 8 Ni at 2.45 Å, 6 Zn at 2.83 Å
Ni ×8 at 0.7500 0.7500 0.7500; neighbours 4 Si at 2.45 Å, 4 Zn at 2.45 Å, 6 Ni at 2.83 Å
Volume 45.3 Å³ per formula unit, formation energy −1.52 eV per formula unit